Median bond lengths in relaxed crystals (calculated, from a machine-learned potential)

Co(II)–S: neighbours 4; average length, median 2.33 Å; average length, middle 80% 2.26–2.36 Å; crystals 17; example CoGa2S4. Co(II)–S: neighbours 6; average length, median 2.51 Å; average length, middle 80% 2.34–2.59 Å; crystals 8; example CoNd4S7.

| bond | neighbours | average length, median (Å) | average length, middle 80% (Å) | crystals | example |
| --- | --- | --- | --- | --- | --- |
| Cr(II)–N | 2 | 1.85 | 1.79–1.93 | 4 | ZnCr2N2 |
| Cr(II)–N | 3 | 1.95 | 1.89–1.98 | 6 | Mg2CrN2 |

{"bond": "Dy–Cl", "neighbours": "6", "average length, median (Å)": "2.61", "average length, middle 80% (Å)": "2.60–2.63", "crystals": "24", "example": "Cs2KDyCl6"}
{"bond": "Dy–Cl", "neighbours": "7", "average length, median (Å)": "2.72", "average length, middle 80% (Å)": "2.67–2.88", "crystals": "9", "example": "KDy2Cl7"}
{"bond": "Dy–Cl", "neighbours": "8", "average length, median (Å)": "2.84", "average length, middle 80% (Å)": "2.77–2.97", "crystals": "5", "example": "DyAl3Cl12"}

Er(III)–Cl: neighbours 6; average length, median 2.59 Å; average length, middle 80% 2.58–2.62 Å; crystals 22; example Cs2ErCl5. Er(III)–Cl: neighbours 7; average length, median 2.70 Å; average length, middle 80% 2.69–2.71 Å; crystals 4; example KEr2Cl7.

Fe(II)–Se: neighbours 4; average length, median 2.46 Å; average length, middle 80% 2.41–2.51 Å; crystals 9; example BaFe2Se3.

| bond | neighbours | average length, median (Å) | average length, middle 80% (Å) | crystals | example |
| --- | --- | --- | --- | --- | --- |
| Gd–Cl | 6 | 2.64 | 2.63–2.67 | 21 | Rb2AgGdCl6 |
| Gd–Cl | 7 | 2.74 | 2.70–2.76 | 9 | Ba2GdCl7 |